## Relaxed crystal structures (computed, ±0.05 eV per atom)

Li2BaTi6O14
Space group Cmce (No. 64), 184 atoms in the conventional cell
Cell: a = 16.508 Å, b = 11.238 Å, c = 11.521 Å
Ba ×8 at 0.0000 0.1453 0.6212; neighbours 11 O at 2.70–3.09 Å
Li ×16 at 0.8106 0.7554 0.8788; neighbours 4 O at 1.94–2.05 Å
Ti ×8 at 0.2389 0.5000 0.0000; neighbours 6 O at 1.83–2.10 Å, 2 Ti at 2.89 Å
Ti ×16 at 0.1108 0.8712 0.6417; neighbours 6 O at 1.81–2.20 Å, 1 Ti at 2.88 Å
Ti ×8 at 0.2500 0.5072 0.7500; neighbours 6 O at 1.92–1.97 Å, 2 Ti at 2.89 Å
Ti ×16 at 0.8907 0.3835 0.3859; neighbours 6 O at 1.83–2.13 Å, 1 Ti at 2.88 Å
O ×16 at 0.2654 0.3871 0.6280; neighbours 1 Li at 1.94 Å, 3 Ti at 1.95–2.06 Å
O ×8 at 0.0000 0.4050 0.8745; neighbours 2 Ti at 1.88 Å, 2 Ba at 2.70–2.90 Å
O ×8 at 0.8660 0.5000 0.5000; neighbours 3 Ti at 1.90–2.10 Å
O ×16 at 0.1137 0.2542 0.2603; neighbours 2 Ti at 1.81–2.05 Å, 1 Li at 2.03 Å, 1 Ba at 2.71 Å
O ×16 at 0.8867 0.7491 0.0188; neighbours 2 Ti at 1.87–1.96 Å, 1 Li at 2.05 Å, 1 Ba at 2.73 Å
O ×16 at 0.8679 0.4968 0.2506; neighbours 3 Ti at 1.95–2.05 Å, 1 Ba at 3.09 Å
O ×16 at 0.7382 0.6154 0.8779; neighbours 3 Ti at 1.92–2.13 Å, 1 Li at 1.98 Å
O ×8 at 0.0000 0.4046 0.3694; neighbours 2 Ti at 1.83 Å, 1 Ba at 2.91 Å
O ×8 at 0.6280 0.5000 0.5000; neighbours 3 Ti at 1.83–2.20 Å, 2 Ba at 3.01 Å
Volume 267.2 Å³ per formula unit, formation energy -74.40 eV per formula unit

CH8N6
Space group P2_1/c (No. 14), 60 atoms in the conventional cell
Cell: a = 7.323 Å, b = 10.211 Å, c = 6.339 Å, β = 111.70 °
H ×4 at 0.5697 0.3573 0.8378; neighbours 1 N at 1.02 Å
H ×4 at 0.4521 0.2874 0.5912; neighbours 1 N at 1.02 Å
H ×4 at 0.3541 0.5464 0.5716; neighbours 1 N at 1.01 Å
H ×4 at 0.9853 0.6614 0.5421; neighbours 1 N at 1.02 Å
H ×4 at 0.2378 0.3091 0.2142; neighbours 1 N at 1.02 Å
H ×4 at 0.1468 0.7603 0.7150; neighbours 1 N at 1.02 Å
H ×4 at 0.0641 0.5684 0.8883; neighbours 1 N at 1.02 Å
H ×4 at 0.2733 0.4651 0.2118; neighbours 1 N at 1.02 Å
C ×4 at 0.2651 0.0355 0.3058; neighbours 3 N at 1.30–1.38 Å
N ×4 at 0.3377 0.4576 0.6340; neighbours 1 H at 1.01 Å, 1 C at 1.38 Å, 1 N at 1.42 Å
N ×4 at 0.1297 0.6700 0.6432; neighbours 2 H at 1.02 Å, 1 N at 1.42 Å
N ×4 at 0.1719 0.5782 0.8228; neighbours 1 H at 1.02 Å, 1 C at 1.37 Å, 1 N at 1.42 Å
N ×4 at 0.2020 0.3889 0.1102; neighbours 2 H at 1.02 Å, 1 N at 1.44 Å
N ×4 at 0.2901 0.3670 0.9443; neighbours 1 C at 1.30 Å, 1 N at 1.44 Å
N ×4 at 0.5030 0.1250 0.1680; neighbours 2 H at 1.02 Å, 1 N at 1.42 Å
Volume 110.1 Å³ per formula unit, formation energy 1.09 eV per formula unit

Sm4Se3O4
Space group Amm2 (No. 38), 22 atoms in the conventional cell
Cell: a = 8.363 Å, b = 3.908 Å, c = 12.569 Å
Sm ×4 at 0.7364 0.5000 0.1834; neighbours 4 O at 2.31–2.36 Å, 4 Se at 3.07–3.21 Å
Sm ×2 at 0.0000 0.0000 0.0178; neighbours 4 O at 2.30–2.32 Å, 4 Se at 3.08 Å
Sm ×2 at 0.5000 0.5000 0.4991; neighbours 4 O at 2.25–2.32 Å, 3 Se at 3.07–3.92 Å
Se ×2 at 0.5000 0.0000 0.3107; neighbours 7 Sm at 3.07–3.92 Å
Se ×4 at 0.1466 0.0000 0.3554; neighbours 1 Se at 2.45 Å, 4 Sm at 3.07 Å
O ×2 at 0.0000 0.5000 0.1174; neighbours 4 Sm at 2.32–2.36 Å
O ×4 at 0.2557 0.0000 0.0861; neighbours 4 Sm at 2.30 Å
O ×2 at 0.5000 0.5000 0.0877; neighbours 4 Sm at 2.25–2.31 Å
Volume 205.4 Å³ per formula unit, formation energy -33.91 eV per formula unit

CrRu2Sn
Space group Cm (No. 8), 8 atoms in the conventional cell
Cell: a = 9.024 Å, b = 2.939 Å, c = 6.171 Å, β = 129.55 °
Cr ×2 at 0.8155 0.5000 0.2067; neighbours 6 Ru at 2.57–2.73 Å, 3 Sn at 2.92 Å, 2 Cr at 2.94 Å
Sn ×2 at 0.1796 0.0000 0.5276; neighbours 6 Ru at 2.58–2.77 Å, 3 Cr at 2.92 Å, 2 Sn at 2.94 Å
Ru ×2 at 0.0662 0.5000 0.7811; neighbours 3 Cr at 2.57–2.73 Å, 5 Ru at 2.62–2.94 Å, 3 Sn at 2.77 Å
Ru ×2 at 0.4400 0.5000 0.9846; neighbours 3 Sn at 2.58–2.68 Å, 5 Ru at 2.62–2.94 Å, 3 Cr at 2.69–2.73 Å
Volume 63.1 Å³ per formula unit, formation energy 0.85 eV per formula unit

TlPrS2O10
Space group P2_1/c (No. 14), 56 atoms in the conventional cell
Cell: a = 7.139 Å, b = 11.464 Å, c = 12.992 Å, β = 120.66 °
Pr ×4 at 0.8953 0.9137 0.6541; neighbours 8 O at 2.36–2.89 Å
Tl ×4 at 0.4165 0.6245 0.6564; neighbours 3 O at 2.63–2.73 Å
S ×4 at 0.3138 0.5706 0.0668; neighbours 4 O at 1.47 Å
S ×4 at 0.8806 0.9185 0.1293; neighbours 4 O at 1.44–1.50 Å
O ×4 at 0.2985 0.4417 0.0675; neighbours 1 S at 1.48 Å, 1 Pr at 2.50 Å
O ×4 at 0.5419 0.6090 0.1358; neighbours 1 S at 1.47 Å, 1 Pr at 2.42 Å
O ×4 at 0.1931 0.6250 0.1182; neighbours 1 S at 1.47 Å, 1 Pr at 2.44 Å
O ×4 at 0.7852 0.9843 0.1915; neighbours 1 S at 1.50 Å, 1 Pr at 2.43 Å, 1 Tl at 2.73 Å
O ×4 at 0.1142 0.9534 0.1980; neighbours 1 S at 1.49 Å, 1 Pr at 2.48 Å, 1 Tl at 2.63 Å
O ×4 at 0.7761 0.9481 0.0046; neighbours 1 S at 1.44 Å, 1 Tl at 2.72 Å
O ×4 at 0.2168 0.6033 0.9397; neighbours 1 S at 1.48 Å, 1 Pr at 2.42 Å
O ×4 at 0.8628 0.7919 0.1448; neighbours 1 S at 1.48 Å, 1 Pr at 2.36 Å
O ×4 at 0.9881 0.8150 0.8804; neighbours 1 O at 1.20 Å, 1 Pr at 2.89 Å
O ×4 at 0.8458 0.7580 0.8798; neighbours 1 O at 1.20 Å
Volume 228.7 Å³ per formula unit, formation energy -24.64 eV per formula unit

MgBi4O8
Space group Cm (No. 8), 26 atoms in the conventional cell
Cell: a = 16.406 Å, b = 3.568 Å, c = 7.849 Å, β = 106.07 °
Mg ×2 at 0.6257 0.5000 0.6668; neighbours 5 O at 1.94–2.09 Å
Bi ×2 at 0.7321 0.0000 0.4620; neighbours 7 O at 2.06–2.31 Å
Bi ×2 at 0.5562 0.5000 0.1530; neighbours 6 O at 2.10–2.87 Å
Bi ×2 at 0.7447 0.0000 0.0144; neighbours 5 O at 2.16–2.56 Å
Bi ×2 at 0.4335 0.0000 0.4675; neighbours 6 O at 2.23–2.59 Å
O ×2 at 0.5025 0.5000 0.6056; neighbours 1 Mg at 1.94 Å, 2 Bi at 2.23 Å
O ×2 at 0.6824 0.0000 0.6765; neighbours 2 Mg at 2.00 Å, 2 Bi at 2.06–2.56 Å
O ×2 at 0.4930 0.0000 0.2419; neighbours 3 Bi at 2.25–2.27 Å
O ×2 at 0.6391 0.5000 0.4100; neighbours 1 Mg at 2.09 Å, 3 Bi at 2.10–2.31 Å
O ×2 at 0.8014 0.5000 0.5758; neighbours 3 Bi at 2.17–2.54 Å
O ×2 at 0.6595 0.0000 0.1824; neighbours 4 Bi at 2.17–2.43 Å
O ×2 at 0.8226 0.0000 0.3179; neighbours 4 Bi at 2.10–2.59 Å
O ×2 at 0.6703 0.5000 0.9344; neighbours 1 Mg at 2.02 Å, 3 Bi at 2.16–2.87 Å
Volume 220.8 Å³ per formula unit, formation energy -16.53 eV per formula unit

YbSmHg2
Space group Fm-3m (No. 225), 16 atoms in the conventional cell
Cell: a = 7.437 Å
Yb ×4 at 0.5000 0.0000 0.0000; neighbours 8 Hg at 3.22 Å, 6 Sm at 3.72 Å
Sm ×4 at 0.0000 0.0000 0.0000; neighbours 8 Hg at 3.22 Å, 6 Yb at 3.72 Å
Hg ×8 at 0.2500 0.2500 0.7500; neighbours 4 Sm at 3.22 Å, 4 Yb at 3.22 Å
Volume 102.8 Å³ per formula unit, formation energy -2.65 eV per formula unit

LiInGe
Space group F-43m (No. 216), 12 atoms in the conventional cell
Cell: a = 6.266 Å
Li ×4 at 0.0000 0.0000 0.0000; neighbours 4 Ge at 2.71 Å, 6 In at 3.13 Å
In ×4 at 0.5000 0.0000 0.0000; neighbours 4 Ge at 2.71 Å, 6 Li at 3.13 Å
Ge ×4 at 0.2500 0.7500 0.7500; neighbours 4 In at 2.71 Å, 4 Li at 2.71 Å
Volume 61.5 Å³ per formula unit, formation energy -0.83 eV per formula unit

## Crystal structures of Ba4MgTi3O10 (±3 kcal/mol)

1) Pmm2, 254.4 Å³ per formula unit, energy above the lowest 0.0 kcal/mol
   Ba: 9 to 12 O at 2.67–3.54 Å
   Mg: 5 O at 1.96–2.09 Å
   Ti: 5 to 6 O at 1.81–2.39 Å
   O: 1 to 2 Ti at 1.81–2.39 Å, 4 to 5 Ba at 2.67–3.54 Å, 0 to 2 Mg at 1.96–2.09 Å

2) Pm, 266.6 Å³ per formula unit, energy above the lowest 35.2 kcal/mol
   Ba: 6 to 12 O at 2.65–3.34 Å
   Mg: 3 O at 1.98–2.03 Å
   Ti: 5 to 6 O at 1.78–2.22 Å
   O: 1 to 2 Ti at 1.78–2.22 Å, 2 to 5 Ba at 2.65–3.34 Å, 0 to 2 Mg at 1.98–2.03 Å

## Relaxed crystal structures (±0.03 eV/atom)

### BaCaTi4O12
Space group C2/m (No. 12), 36 atoms in the conventional cell
Cell: a = 7.605 Å, b = 8.017 Å, c = 7.758 Å, β = 93.11 °
Ba ×2 at 0.5000 0.0000 0.0000; neighbours 12 O at 2.76–2.89 Å
Ca ×2 at 0.0000 0.0000 0.5000; neighbours 12 O at 2.48–2.78 Å
Ti ×8 at 0.7541 0.2298 0.7567; neighbours 6 O at 1.83–2.18 Å
O ×8 at 0.4894 0.7548 0.7274; neighbours 2 Ti at 1.83–2.02 Å, 1 Ca at 2.70 Å, 1 Ba at 2.89 Å
O ×4 at 0.7504 0.0000 0.7482; neighbours 2 Ti at 1.84 Å, 1 Ca at 2.78 Å, 1 Ba at 2.80 Å
O ×4 at 0.7706 0.0000 0.2603; neighbours 2 Ti at 2.18 Å, 1 Ca at 2.48 Å, 1 Ba at 2.80 Å
O ×4 at 0.2500 0.7500 0.5000; neighbours 2 Ti at 2.00 Å, 2 Ca at 2.76 Å
O ×4 at 0.2500 0.7500 0.0000; neighbours 2 Ti at 1.90 Å, 2 Ba at 2.76 Å
Volume 236.2 Å³ per formula unit, formation energy -2.656 eV/atom

### CuXe4Sb2F20
Space group I-4 (No. 82), 54 atoms in the conventional cell
Cell: a = 10.945 Å, c = 8.275 Å
Cu ×2 at 0.0000 0.5000 0.2500; neighbours 6 F at 1.91–2.24 Å
Sb ×2 at 0.5000 0.5000 0.5000; neighbours 6 F at 1.88 Å
Sb ×2 at 0.5000 0.0000 0.2500; neighbours 6 F at 1.87–1.90 Å
Xe ×8 at 0.3475 0.7307 0.8859; neighbours 2 F at 1.94–2.11 Å
F ×8 at 0.4691 0.8288 0.7369; neighbours 1 Cu at 1.91 Å, 1 Xe at 2.11 Å
F ×8 at 0.6126 0.6295 0.4955; neighbours 1 Sb at 1.88 Å
F ×8 at 0.6378 0.7574 0.9711; neighbours 1 Xe at 1.94 Å
F ×8 at 0.1526 0.4230 0.7550; neighbours 1 Sb at 1.87 Å
F ×4 at 0.5000 0.5000 0.7279; neighbours 1 Sb at 1.89 Å
F ×4 at 0.5000 0.0000 0.0206; neighbours 1 Sb at 1.90 Å, 1 Cu at 2.24 Å
Volume 495.6 Å³ per formula unit, formation energy -1.525 eV/atom

## Crystal structures of Mg14TiCO16 (±20 kJ/mol)

a) Pmm2, 302.9 Å³ per formula unit, relative energy 49.2 kJ/mol
   Mg: 6 O at 1.89–2.29 Å
   Ti: 6 O at 1.99–2.13 Å
   C: 1 O at 1.33 Å
   O: 4 to 6 Mg at 1.89–2.29 Å, 0 to 2 Ti at 1.99–2.13 Å, 0 to 1 C at 1.33 Å

b) Pmm2, 301.9 Å³ per formula unit, relative energy 0.0 kJ/mol
   Mg: 6 O at 1.97–2.25 Å
   Ti: 6 O at 1.89–2.14 Å
   C: 1 O at 1.33 Å
   O: 4 to 6 Mg at 1.97–2.25 Å, 0 to 2 Ti at 1.89–2.14 Å, 0 to 1 C at 1.33 Å

## Crystal structures of LiTiCPO7 (±7 meV/atom)

1) P2_1, 143.5 Å³ per formula unit, energy above the lowest 6 meV/atom; a = 5.586 Å, b = 6.264 Å, c = 8.221 Å, β = 93.9 °
   Li: 4 O at 1.91–2.08 Å
   Ti: 6 O at 1.89–2.00 Å, 1 C at 2.43 Å
   P: 4 O at 1.52–1.53 Å
   C: 3 O at 1.21–1.33 Å, 1 Ti at 2.43 Å
   O: 0 to 1 P at 1.52–1.53 Å, 0 to 1 Ti at 1.89–2.00 Å, 0 to 1 C at 1.21–1.33 Å, 0 to 1 Li at 1.91–2.08 Å
2) P2_1/m, 132.1 Å³ per formula unit, energy above the lowest 0 meV/atom; a = 5.074 Å, b = 6.304 Å, c = 8.324 Å, β = 97.3 °
   Li: 4 O at 1.91–2.09 Å
   Ti: 6 O at 1.86–2.01 Å, 1 C at 2.43 Å
   P: 4 O at 1.51–1.53 Å
   C: 3 O at 1.22–1.34 Å, 1 Ti at 2.43 Å
   O: 0 to 1 C at 1.22–1.34 Å, 0 to 1 Li at 1.91–2.09 Å, 0 to 1 Ti at 1.86–2.01 Å, 0 to 1 P at 1.51–1.53 Å

## Crystal structures of Ti2C (±1.9 kJ/mol)

A) Fd-3m, 39.6 Å³ per formula unit, energy above the lowest 0.0 kJ/mol
   Ti: 3 C at 2.10 Å, 12 Ti at 2.91–3.16 Å
   C: 6 Ti at 2.10 Å

B) R-3m, 39.2 Å³ per formula unit, energy above the lowest 0.3 kJ/mol
   Ti: 3 C at 2.11 Å, 12 Ti at 2.89–3.08 Å
   C: 6 Ti at 2.11 Å

## Crystal structures of Mg6TiC (±7 meV/atom)

1) Pm, 165.8 Å³ per formula unit, energy above the lowest 55 meV/atom; a = 6.707 Å, b = 3.173 Å, c = 7.793 Å, β = 91.7 °
   Mg (0.432, 0.500, 0.206): 2 C at 2.24 Å, 1 Ti at 2.80 Å, 9 Mg at 3.05–3.50 Å
   Mg (0.825, 0.500, 0.596): 9 Mg at 3.00–3.51 Å, 1 Ti at 3.32 Å
   Mg (0.365, 0.500, 0.650): 10 Mg at 2.99–3.50 Å
   Mg (0.118, 0.000, 0.396): 2 Ti at 2.96 Å, 8 Mg at 2.99–3.17 Å
   Mg (0.636, 0.000, 0.890): 1 C at 2.21 Å, 2 Ti at 3.02 Å, 10 Mg at 3.02–3.51 Å
   Mg (0.114, 0.000, 0.920): 2 Ti at 3.13 Å, 10 Mg at 3.16–3.51 Å
   Ti (0.846, 0.500, 0.170): 2 C at 2.00 Å, 8 Mg at 2.80–3.32 Å, 2 Ti at 3.17 Å
   C (0.663, 0.000, 0.173): 2 Ti at 2.00 Å, 3 Mg at 2.21–2.24 Å

2) Cm, 155.3 Å³ per formula unit, energy above the lowest 0 meV/atom; a = 10.866 Å, b = 3.415 Å, c = 8.379 Å, β = 92.4 °
   Mg (0.353, 0.000, 0.959): 1 C at 2.20 Å, 12 Mg at 3.06–3.49 Å
   Mg (0.640, 0.000, 0.822): 12 Mg at 3.04–3.49 Å, 1 Ti at 3.64 Å
   Mg (0.318, 0.500, 0.268): 2 C at 2.25 Å, 9 Mg at 2.98–3.41 Å, 3 Ti at 3.02–3.44 Å
   Mg (0.566, 0.500, 0.131): 2 C at 2.28 Å, 2 Ti at 2.92 Å, 10 Mg at 2.98–3.49 Å
   Mg (0.435, 0.500, 0.672): 2 Ti at 2.99 Å, 10 Mg at 3.03–3.49 Å
   Mg (0.224, 0.000, 0.539): 3 Ti at 2.94–3.48 Å, 9 Mg at 3.03–3.41 Å
   Ti (0.524, 0.000, 0.407): 1 C at 1.92 Å, 11 Mg at 2.92–3.64 Å, 2 Ti at 3.41 Å
   C (0.440, 0.000, 0.201): 1 Ti at 1.92 Å, 5 Mg at 2.20–2.28 Å

## Crystal structures of Ti8C5 (±8 kJ/mol)

1) R-3m, 158.9 Å³ per formula unit, relative energy 0.0 kJ/mol; a = 6.105 Å, c = 14.773 Å
   Ti (0.496, 0.504, 0.754): 4 C at 2.10–2.15 Å, 12 Ti at 2.90–3.16 Å
   Ti (0.667, 0.333, 0.579): 3 C at 2.11 Å, 12 Ti at 2.90–3.16 Å
   C (0.167, 0.333, 0.833): 6 Ti at 2.10 Å
   C (0.667, 0.333, 0.833): 6 Ti at 2.15 Å
   C (0.333, 0.667, 0.667): 6 Ti at 2.15 Å

2) R-3m, 158.5 Å³ per formula unit, relative energy 40.0 kJ/mol; a = 3.078 Å, c = 57.951 Å
   Ti (0.333, 0.667, 0.354): 6 C at 2.14–2.23 Å, 12 Ti at 2.97–3.08 Å
   Ti (0.000, 0.000, 0.439): 3 C at 2.11 Å, 12 Ti at 2.89–3.10 Å
   Ti (0.333, 0.667, 0.605): 3 C at 2.06 Å, 12 Ti at 2.98–3.10 Å
   Ti (0.667, 0.333, 0.522): 3 C at 2.11 Å, 12 Ti at 2.89–3.08 Å
   C (0.000, 0.000, 0.377): 6 Ti at 2.06–2.23 Å
   C (0.667, 0.333, 0.459): 6 Ti at 2.11 Å
   C (0.667, 0.333, 0.333): 6 Ti at 2.14 Å